# Ternary sulfides from Tl2S and sulfides of group 4 (calculated, from a machine-learned potential, ±5 kcal/mol)

element,reaction,reaction energy per formula unit formed (kcal/mol),change in volume (%)
Ti,TiS2 + 2 Tl2S → Tl4TiS4,-9,10.4
Zr,ZrS2 + 2 Tl2S → Tl4ZrS4,-15,-0.5
Hf,HfS2 + 2 Tl2S → Tl4HfS4,-14,-0.5

# Lowest-energy products of mixtures of solids, 0 K

EuS + Al2S3 → EuAl2S4   -0.57 ± 0.16 eV
Bi2S3 + Li2S: no products of lower energy found
ThS2 + Rh2S3: no products of lower energy found

# Ternary sulfides from Nd2S3 and sulfides of the lanthanides (±3 kcal/mol)

element: Tm, Yb, Lu
reaction: Tm2S3 + Nd2S3 ⟶ 2 NdTmS3, Yb2S3 + Nd2S3 ⟶ 2 YbNdS3, Lu2S3 + Nd2S3 ⟶ 2 NdLuS3
energy per formula unit of product (kcal/mol): −2, −4, −2
change in volume (%): −6.4, −2.6, −4.2

# Ternary sulfides from CdS and sulfides of the 3d metals (±2 kcal/mol)

| element | reaction | reaction energy per formula unit formed (kcal/mol) |
| --- | --- | --- |
| Mn | MnS + CdS → CdMnS2 | 1 |
| Fe | FeS + CdS → CdFeS2 | 3 |
| Zn | ZnS + CdS → ZnCdS2 | 1 |